## Relaxed crystal structures (calculated, machine-learned potential, ±3 kJ/mol per atom)

### Na3CaGaSiS2O12
Space group Cc (No. 9), 240 atoms in the conventional cell
Cell: a = 15.334 Å, b = 9.162 Å, c = 23.085 Å, β = 91.98 °
Na ×4 at 0.9696 0.3934 0.7003; neighbours 5 O at 2.29–2.92 Å
Na ×4 at 0.7135 0.2934 0.7646; neighbours 7 O at 2.30–3.02 Å
Na ×4 at 0.3055 0.3706 0.3957; neighbours 7 O at 2.22–2.87 Å
Na ×4 at 0.0099 0.2802 0.4217; neighbours 7 O at 2.26–2.74 Å
Na ×4 at 0.1594 0.8243 0.0519; neighbours 6 O at 2.33–2.62 Å
Na ×4 at 0.9490 0.3059 0.0898; neighbours 7 O at 2.28–3.00 Å
Na ×4 at 0.0065 0.9379 0.4727; neighbours 5 O at 2.31–2.57 Å
Na ×4 at 0.8444 0.2265 0.2160; neighbours 6 O at 2.37–2.61 Å
Na ×4 at 0.1573 0.4593 0.8176; neighbours 6 O at 2.37–3.00 Å
Ca ×4 at 0.9951 0.0213 0.6467; neighbours 6 O at 2.23–2.44 Å
Ca ×4 at 0.8605 0.4981 0.3278; neighbours 7 O at 2.21–3.10 Å
Ca ×4 at 0.1392 0.4949 0.9789; neighbours 7 O at 2.26–2.55 Å
Ga ×4 at 0.5592 0.5216 0.3282; neighbours 4 O at 1.78–1.87 Å
Ga ×4 at 0.8184 0.5359 0.0018; neighbours 5 O at 1.79–2.07 Å
Ga ×4 at 0.1409 0.5777 0.6502; neighbours 4 O at 1.77–1.90 Å
Si ×4 at 0.0250 0.7024 0.7379; neighbours 4 O at 1.60–1.68 Å
Si ×4 at 0.6862 0.6431 0.4124; neighbours 4 O at 1.60–1.69 Å
Si ×4 at 0.9958 0.6209 0.0717; neighbours 4 O at 1.60–1.68 Å
S ×4 at 0.6730 0.6472 0.7474; neighbours 4 O at 1.45–1.52 Å
S ×4 at 0.3832 0.6111 0.7766; neighbours 4 O at 1.45–1.50 Å
S ×4 at 0.8226 0.1815 0.4208; neighbours 4 O at 1.46–1.49 Å
S ×4 at 0.9697 0.6279 0.4313; neighbours 4 O at 1.45–1.50 Å
S ×4 at 0.6638 0.6624 0.0759; neighbours 4 O at 1.44–1.50 Å
S ×4 at 0.2903 0.6019 0.0948; neighbours 4 O at 1.45–1.51 Å
O ×4 at 0.9885 0.7818 0.6802; neighbours 1 Si at 1.60 Å, 2 Na at 2.30–2.39 Å, 1 Ca at 2.33 Å
O ×4 at 0.6159 0.5959 0.7003; neighbours 1 S at 1.45 Å, 1 Ca at 2.30 Å
O ×4 at 0.3981 0.5396 0.7217; neighbours 1 S at 1.45 Å, 1 Ca at 2.33 Å, 1 Na at 2.58 Å
O ×4 at 0.0682 0.1815 0.2849; neighbours 1 Si at 1.64 Å, 1 Ga at 1.78 Å, 1 Na at 2.30 Å
O ×4 at 0.4439 0.4541 0.3220; neighbours 1 S at 1.50 Å, 1 Ga at 1.87 Å, 1 Na at 2.87 Å
O ×4 at 0.1235 0.8619 0.3032; neighbours 1 S at 1.52 Å, 1 Ga at 1.87 Å, 1 Na at 3.00 Å
O ×4 at 0.8505 0.2691 0.3718; neighbours 1 S at 1.46 Å, 1 Ca at 2.34 Å, 1 Na at 2.67 Å
O ×4 at 0.9005 0.5133 0.4352; neighbours 1 S at 1.50 Å, 1 Ga at 2.07 Å, 1 Ca at 2.54 Å, 1 Na at 2.74 Å
O ×4 at 0.7439 0.6149 0.3572; neighbours 1 Si at 1.60 Å, 1 Ca at 2.21 Å, 2 Na at 2.33–2.67 Å
O ×4 at 0.8083 0.7254 0.9723; neighbours 1 S at 1.49 Å, 1 Ga at 1.87 Å
O ×4 at 0.7322 0.4180 0.9732; neighbours 1 Si at 1.65 Å, 1 Ga at 1.81 Å, 1 Na at 2.33 Å
O ×4 at 0.0062 0.3314 0.9883; neighbours 1 S at 1.46 Å, 2 Na at 2.49–2.54 Å, 1 Ca at 2.55 Å
O ×4 at 0.1652 0.2815 0.0353; neighbours 1 S at 1.44 Å, 1 Ca at 2.38 Å
O ×4 at 0.2391 0.5970 0.0407; neighbours 1 S at 1.45 Å, 1 Ca at 2.26 Å, 1 Na at 2.43 Å
O ×4 at 0.0466 0.6697 0.0154; neighbours 1 Si at 1.60 Å, 2 Na at 2.26–2.37 Å, 1 Ca at 2.32 Å
O ×4 at 0.1679 0.7772 0.6364; neighbours 1 S at 1.50 Å, 1 Ga at 1.90 Å, 1 Na at 3.02 Å
O ×4 at 0.0539 0.5120 0.6051; neighbours 1 Si at 1.68 Å, 1 Ga at 1.77 Å, 2 Na at 2.34–2.81 Å
O ×4 at 0.2523 0.5025 0.6379; neighbours 1 S at 1.51 Å, 1 Ga at 1.87 Å
O ×4 at 0.5825 0.4253 0.5689; neighbours 1 S at 1.49 Å, 1 Ca at 2.44 Å, 3 Na at 2.48–3.00 Å
O ×4 at 0.9838 0.2537 0.6189; neighbours 1 Si at 1.60 Å, 1 Ca at 2.23 Å, 1 Na at 2.29 Å
O ×4 at 0.3804 0.4421 0.5855; neighbours 1 S at 1.46 Å, 1 Ca at 2.33 Å, 1 Na at 2.50 Å
O ×4 at 0.3903 0.5752 0.4367; neighbours 1 S at 1.46 Å, 3 Na at 2.31–2.66 Å
O ×4 at 0.9327 0.7551 0.4024; neighbours 1 S at 1.45 Å, 2 Na at 2.22–2.57 Å, 1 Ca at 3.10 Å
O ×4 at 0.5895 0.5555 0.4034; neighbours 1 Si at 1.69 Å, 1 Ga at 1.81 Å, 2 Na at 2.34–2.44 Å
O ×4 at 0.9518 0.4012 0.2643; neighbours 1 Si at 1.61 Å, 1 Ca at 2.25 Å, 2 Na at 2.41–2.53 Å
O ×4 at 0.8981 0.7303 0.2723; neighbours 1 S at 1.47 Å, 2 Na at 2.32–2.84 Å, 1 Ca at 2.56 Å
O ×4 at 0.7516 0.4447 0.2524; neighbours 1 S at 1.47 Å, 1 Ca at 2.42 Å, 2 Na at 2.49–2.61 Å
O ×4 at 0.7385 0.5645 0.0713; neighbours 1 S at 1.46 Å, 1 Ga at 2.07 Å, 1 Na at 2.55 Å
O ×4 at 0.7881 0.2489 0.1191; neighbours 1 S at 1.46 Å, 3 Na at 2.38–2.63 Å
O ×4 at 0.9057 0.5290 0.0555; neighbours 1 Si at 1.65 Å, 1 Ga at 1.79 Å, 1 Na at 2.28 Å
O ×4 at 0.2398 0.3937 0.9067; neighbours 1 S at 1.47 Å, 2 Na at 2.40–2.45 Å, 1 Ca at 2.49 Å
O ×4 at 0.1651 0.6864 0.9192; neighbours 1 Si at 1.60 Å, 1 Ca at 2.27 Å, 2 Na at 2.30–2.40 Å
O ×4 at 0.0379 0.4411 0.8968; neighbours 1 S at 1.48 Å, 1 Ca at 2.46 Å, 2 Na at 2.64–2.66 Å
O ×4 at 0.1122 0.5973 0.7251; neighbours 1 Si at 1.68 Å, 1 Ga at 1.81 Å, 3 Na at 2.52–2.92 Å
O ×4 at 0.1972 0.2999 0.7420; neighbours 1 S at 1.45 Å, 2 Na at 2.37 Å
O ×4 at 0.2950 0.5846 0.7960; neighbours 1 S at 1.46 Å, 3 Na at 2.34–2.47 Å
Volume 270.1 Å³ per formula unit, formation energy -4442 kJ/mol

---

### Na7CaGa3Si3S3O24
Space group P1 (No. 1), 123 atoms in the conventional cell
Cell: a = 8.870 Å, b = 8.903 Å, c = 21.625 Å, α = 88.92 °, β = 86.97 °, γ = 61.74 °
Na: neighbours 6 to 9 O at 2.18–3.04 Å
Ca: neighbours 7 O at 2.20–3.14 Å
Ga: neighbours 4 to 6 O at 1.78–2.30 Å
Si: neighbours 4 O at 1.58–1.70 Å
S: neighbours 4 O at 1.44–1.52 Å
O: neighbours 0 to 1 S at 1.44–1.52 Å, 0 to 1 Ca at 2.20–3.14 Å, 0 to 4 Na at 2.18–3.04 Å, 0 to 1 Si at 1.58–1.70 Å, 0 to 1 Ga at 1.78–2.30 Å
Volume 500.7 Å³ per formula unit, formation energy -9236 kJ/mol


### NaCaGaSi2O7
Space group P2_1 (No. 4), 24 atoms in the conventional cell
Cell: a = 5.046 Å, b = 7.674 Å, c = 7.706 Å, β = 91.48 °
Na ×2; neighbours 8 O at 2.40–2.99 Å
Ca ×2; neighbours 8 O at 2.38–2.66 Å
Ga ×2; neighbours 4 O at 1.81–1.84 Å
Si ×2; neighbours 4 O at 1.58–1.66 Å
Si ×2; neighbours 4 O at 1.58–1.65 Å
O ×2; neighbours 1 Si at 1.58 Å, 1 Ca at 2.38 Å, 2 Na at 2.45–2.71 Å
O ×2; neighbours 1 Si at 1.58 Å, 2 Ca at 2.42–2.58 Å, 1 Na at 2.99 Å
O ×2; neighbours 1 Si at 1.65 Å, 1 Ga at 1.84 Å, 2 Ca at 2.50–2.59 Å
O ×2; neighbours 1 Si at 1.62 Å, 1 Ga at 1.81 Å, 2 Na at 2.44–2.83 Å
O ×2; neighbours 1 Si at 1.64 Å, 1 Ga at 1.82 Å, 1 Na at 2.40 Å, 1 Ca at 2.66 Å
O ×2; neighbours 1 Si at 1.63 Å, 1 Ga at 1.83 Å, 1 Ca at 2.41 Å, 1 Na at 2.92 Å
O ×2; neighbours 2 Si at 1.65–1.66 Å, 1 Na at 2.41 Å, 1 Ca at 2.48 Å
Volume 149.2 Å³ per formula unit, formation energy −3464 kJ/mol

### Ca2GaNbO6
Space group Fm-3m (No. 225), 40 atoms in the conventional cell
Cell: a = 7.758 Å
Ca ×8; neighbours 12 O at 2.74 Å
Nb ×4; neighbours 6 O at 1.95 Å
Ga ×4; neighbours 6 O at 1.93 Å
O ×24; neighbours 1 Ga at 1.93 Å, 1 Nb at 1.95 Å, 4 Ca at 2.74 Å
Volume 116.7 Å³ per formula unit, formation energy −2851 kJ/mol

### CaNdGa3O7
Space group Cmm2 (No. 35), 48 atoms in the conventional cell
Cell: a = 11.085 Å, b = 11.218 Å, c = 5.201 Å
Ca ×4; neighbours 8 O at 2.41–2.97 Å
Nd ×4; neighbours 8 O at 2.40–2.84 Å
Ga ×4; neighbours 4 O at 1.82 Å
Ga ×4; neighbours 4 O at 1.80–1.84 Å
Ga ×4; neighbours 4 O at 1.80–1.85 Å
O ×4; neighbours 1 Ga at 1.80 Å, 1 Ca at 2.52 Å, 2 Nd at 2.54 Å
O ×4; neighbours 1 Ga at 1.80 Å, 1 Nd at 2.40 Å, 2 Ca at 2.57 Å
O ×8; neighbours 2 Ga at 1.82–1.84 Å, 1 Ca at 2.43 Å, 1 Nd at 2.84 Å
O ×8; neighbours 2 Ga at 1.83–1.85 Å, 1 Nd at 2.40 Å, 1 Ca at 2.97 Å
O ×2; neighbours 2 Ga at 1.82 Å, 2 Ca at 2.41 Å
O ×2; neighbours 2 Ga at 1.84 Å, 2 Nd at 2.42 Å
Volume 161.7 Å³ per formula unit, formation energy −3232 kJ/mol

### CaNdGaO4
Space group Cmc2_1 (No. 36), 28 atoms in the conventional cell
Cell: a = 5.317 Å, b = 11.961 Å, c = 5.422 Å
Ca ×4; neighbours 9 O at 2.26–3.06 Å
Nd ×4; neighbours 9 O at 2.26–3.08 Å
Ga ×4; neighbours 6 O at 1.91–2.13 Å
O ×4; neighbours 1 Ga at 1.99 Å, 3 Ca at 2.26–3.06 Å, 2 Nd at 2.69 Å
O ×4; neighbours 1 Ga at 2.13 Å, 3 Nd at 2.26–3.08 Å, 2 Ca at 2.69 Å
O ×8; neighbours 2 Ga at 1.91 Å, 2 Nd at 2.47–2.62 Å, 2 Ca at 2.48–2.67 Å
Volume 86.2 Å³ per formula unit, formation energy −2090 kJ/mol